Polymorphs of PNSCl4O2 (calculated, from a machine-learned potential, ±7 meV/atom)

1) P2_1/c, 186.1 Å³ per formula unit, energy above the lowest 2 meV/atom
   P: 1 N at 1.56 Å, 3 Cl at 1.95–1.98 Å
   S: 2 O at 1.42 Å, 1 N at 1.57 Å, 1 Cl at 2.04 Å
   N: 1 P at 1.56 Å, 1 S at 1.57 Å
   Cl: 0 to 1 S at 2.04 Å, 0 to 1 P at 1.95–1.98 Å
   O: 1 S at 1.42 Å

2) Pbca, 184.7 Å³ per formula unit, energy above the lowest 0 meV/atom
   P: 1 N at 1.56 Å, 3 Cl at 1.95–1.97 Å
   S: 2 O at 1.42 Å, 1 N at 1.57 Å, 1 Cl at 2.05 Å
   N: 1 P at 1.56 Å, 1 S at 1.57 Å
   Cl: 0 to 1 P at 1.95–1.97 Å, 0 to 1 S at 2.05 Å
   O: 1 S at 1.42 Å

* * *

Polymorphs of FeN4S4Cl3

A) P2_1/c, 248.6 Å³ per formula unit, energy above the lowest 0 meV/atom
   Fe: 1 N at 1.99 Å, 3 Cl at 2.19 Å
   S: 2 N at 1.55–1.67 Å
   N: 2 S at 1.55–1.67 Å, 0 to 1 Fe at 1.99 Å
   Cl: 1 Fe at 2.19 Å
B) P2_1/c, 249.7 Å³ per formula unit, energy above the lowest 4 meV/atom
   Fe: 1 N at 2.00 Å, 3 Cl at 2.18 Å
   S: 2 N at 1.55–1.67 Å
   N: 2 S at 1.55–1.67 Å, 0 to 1 Fe at 2.00 Å
   Cl: 1 Fe at 2.18 Å

* * *

Crystal structures (±3 kJ/mol per atom)

NaZr2N2SCl
Space group R3m (No. 160), 21 atoms in the conventional cell
Cell: a = 3.638 Å, c = 29.801 Å
Na ×3 at 0.6667 0.3333 0.3284; neighbours 3 S at 2.70 Å, 3 Cl at 2.82 Å
Zr ×3 at 0.6667 0.3333 0.1275; neighbours 4 N at 2.04–2.12 Å, 3 Cl at 2.94 Å
Zr ×3 at 0.0000 0.0000 0.2146; neighbours 4 N at 2.17–2.31 Å, 3 S at 2.70 Å
S ×3 at 0.3333 0.6667 0.2714; neighbours 3 Zr at 2.70 Å, 3 Na at 2.70 Å
N ×3 at 0.6667 0.3333 0.1959; neighbours 4 Zr at 2.04–2.17 Å
N ×3 at 0.0000 0.0000 0.1371; neighbours 4 Zr at 2.12–2.31 Å
Cl ×3 at 0.3333 0.6667 0.0584; neighbours 3 Na at 2.82 Å, 3 Zr at 2.94 Å
Volume 113.9 Å³ per formula unit, formation energy -1245 kJ/mol

---

NaZr2N2SCl
Space group P2_1/c (No. 14), 28 atoms in the conventional cell
Cell: a = 10.072 Å, b = 7.260 Å, c = 6.322 Å, β = 101.78 °
Na ×4 at 0.5073 0.6243 0.2614; neighbours 3 Cl at 2.70–2.78 Å, 3 S at 2.73–2.82 Å
Zr ×4 at 0.8672 0.8673 0.5280; neighbours 4 N at 2.14–2.18 Å, 2 S at 2.69–2.73 Å, 1 Cl at 2.92 Å
Zr ×4 at 0.1278 0.6195 0.4468; neighbours 4 N at 2.11–2.16 Å, 1 S at 2.70 Å, 2 Cl at 2.85–2.97 Å
S ×4 at 0.6895 0.6226 0.6467; neighbours 3 Zr at 2.69–2.73 Å, 3 Na at 2.73–2.82 Å
N ×4 at 0.0880 0.6330 0.0988; neighbours 4 Zr at 2.11–2.18 Å
N ×4 at 0.0872 0.1151 0.1262; neighbours 4 Zr at 2.12–2.17 Å
Cl ×4 at 0.3285 0.6297 0.8627; neighbours 3 Na at 2.70–2.78 Å, 3 Zr at 2.85–2.97 Å
Volume 113.1 Å³ per formula unit, formation energy -1257 kJ/mol

---

NaW6NCl18
Space group P6_3/m (No. 176), 52 atoms in the conventional cell
Cell: a = 8.813 Å, c = 17.697 Å
Na ×2 at 0.0000 0.0000 0.0000; neighbours 6 Cl at 2.82 Å
W ×12 at 0.4803 0.3047 0.3356; neighbours 1 N at 2.15 Å, 5 Cl at 2.38–2.44 Å, 2 W at 2.65 Å
N ×2 at 0.6667 0.3333 0.2500; neighbours 6 W at 2.15 Å
Cl ×12 at 0.7317 0.9549 0.1001; neighbours 1 W at 2.41 Å, 1 Na at 2.82 Å
Cl ×6 at 0.9359 0.4247 0.7500; neighbours 2 W at 2.44 Å
Cl ×12 at 0.4733 0.1052 0.4279; neighbours 2 W at 2.38 Å
Cl ×6 at 0.2713 0.0819 0.2500; neighbours 2 W at 2.44 Å
Volume 595.2 Å³ per formula unit, formation energy -2610 kJ/mol

* * *

Polymorphs of P4N3Cl11 (±12 kJ/mol)

a) P2/c, 549.8 Å³ per formula unit, energy above the lowest 16.7 kJ/mol
   P: 1 to 2 N at 1.55–1.57 Å, 2 to 3 Cl at 1.96–2.01 Å
   N: 2 P at 1.55–1.57 Å
   Cl: 0 to 1 P at 1.96–2.01 Å
b) R3, 455.7 Å³ per formula unit, energy above the lowest 0.0 kJ/mol
   P: 1 to 3 N at 1.54–1.59 Å, 1 to 3 Cl at 1.96–2.01 Å
   N: 2 P at 1.54–1.59 Å
   Cl: 0 to 1 P at 1.96–2.01 Å